# Crystal structure (computed, ±0.03 eV per atom)

BaMg14CoO16
Space group Pm (No. 6), 32 atoms in the conventional cell
Cell: a = 8.719 Å, b = 4.232 Å, c = 8.833 Å, β = 90.09 °
Ba ×1 at 0.4830 0.0000 0.9783; neighbours 8 O at 2.26–3.44 Å
Mg ×1 at 0.9993 0.0000 0.4992; neighbours 6 O at 2.08–2.14 Å
Mg ×1 at 0.5023 0.0000 0.4890; neighbours 6 O at 1.92–2.25 Å
Mg ×1 at 0.2170 0.5000 0.0088; neighbours 5 O at 1.96–2.21 Å
Mg ×1 at 0.7623 0.5000 0.0120; neighbours 6 O at 1.95–2.38 Å
Mg ×1 at 0.2478 0.5000 0.4906; neighbours 6 O at 2.12–2.41 Å
Mg ×1 at 0.7592 0.5000 0.4971; neighbours 6 O at 2.06–2.29 Å
Mg ×1 at 0.9946 0.5000 0.7501; neighbours 6 O at 2.12–2.33 Å
Mg ×1 at 0.5055 0.5000 0.7126; neighbours 5 O at 1.96–2.18 Å
Mg ×1 at 0.9980 0.5000 0.2590; neighbours 6 O at 2.05–2.31 Å
Mg ×1 at 0.5085 0.5000 0.2629; neighbours 6 O at 1.93–2.32 Å
Mg ×1 at 0.2385 0.0000 0.7331; neighbours 6 O at 2.07–2.48 Å
Mg ×1 at 0.7571 0.0000 0.7383; neighbours 6 O at 2.11–2.32 Å
Mg ×1 at 0.2417 0.0000 0.2565; neighbours 6 O at 2.11–2.25 Å
Mg ×1 at 0.7547 0.0000 0.2563; neighbours 6 O at 2.12–2.26 Å
Co ×1 at 0.9906 0.0000 0.0042; neighbours 6 O at 1.92–2.34 Å
O ×1 at 0.0009 0.0000 0.7390; neighbours 5 Mg at 2.07–2.13 Å, 1 Co at 2.34 Å
O ×1 at 0.5055 0.0000 0.7067; neighbours 5 Mg at 1.92–2.34 Å, 1 Ba at 2.41 Å
O ×1 at 0.9993 0.0000 0.2639; neighbours 5 Mg at 2.08–2.13 Å, 1 Co at 2.29 Å
O ×1 at 0.4998 0.0000 0.2712; neighbours 5 Mg at 1.92–2.25 Å, 1 Ba at 2.59 Å
O ×1 at 0.2611 0.5000 0.7626; neighbours 6 Mg at 2.14–2.41 Å, 2 Ba at 3.44 Å
O ×1 at 0.7473 0.5000 0.7434; neighbours 6 Mg at 2.12–2.38 Å
O ×1 at 0.2427 0.5000 0.2492; neighbours 6 Mg at 2.12–2.32 Å
O ×1 at 0.7634 0.5000 0.2634; neighbours 6 Mg at 2.05–2.22 Å
O ×1 at 0.9922 0.5000 0.9971; neighbours 4 Mg at 1.96–2.31 Å, 2 Co at 2.12 Å
O ×1 at 0.5418 0.5000 0.0470; neighbours 2 Mg at 1.93–1.95 Å, 2 Ba at 2.26 Å
O ×1 at 0.0056 0.5000 0.5061; neighbours 6 Mg at 2.12–2.18 Å
O ×1 at 0.4968 0.5000 0.4910; neighbours 6 Mg at 1.96–2.29 Å
O ×1 at 0.2109 0.0000 0.0122; neighbours 1 Co at 1.92 Å, 4 Mg at 2.12–2.48 Å, 1 Ba at 2.39 Å
O ×1 at 0.7705 0.0000 0.0008; neighbours 1 Co at 1.92 Å, 4 Mg at 2.12–2.32 Å, 1 Ba at 2.51 Å
O ×1 at 0.2444 0.0000 0.4991; neighbours 6 Mg at 2.07–2.25 Å
O ×1 at 0.7576 0.0000 0.4992; neighbours 6 Mg at 2.11–2.23 Å
Volume 325.9 Å³ per formula unit, formation energy -90.21 eV per formula unit